Relaxed crystal structures (calculated, ±0.05 eV/atom)

### Li2Zn2Mo3O12
Space group Pnma (No. 62), 76 atoms in the conventional cell
Cell: a = 5.077 Å, b = 10.458 Å, c = 17.500 Å
Li ×4; neighbours 6 O at 2.10–2.20 Å
Li ×4; neighbours 6 O at 2.05–2.13 Å
Zn ×8; neighbours 6 O at 1.99–2.23 Å
Mo ×8; neighbours 4 O at 1.74–1.82 Å
Mo ×4; neighbours 4 O at 1.72–1.82 Å
O ×4; neighbours 1 Mo at 1.82 Å, 2 Zn at 2.06 Å
O ×8; neighbours 1 Mo at 1.74 Å, 2 Li at 2.05–2.07 Å
O ×4; neighbours 1 Mo at 1.72 Å, 2 Li at 2.13 Å
O ×8; neighbours 1 Mo at 1.82 Å, 2 Zn at 2.05–2.12 Å
O ×8; neighbours 1 Mo at 1.74 Å, 2 Li at 2.19 Å
O ×8; neighbours 1 Mo at 1.77 Å, 2 Zn at 2.11–2.23 Å
O ×8; neighbours 1 Mo at 1.79 Å, 1 Zn at 1.99 Å, 1 Li at 2.10 Å
Volume 232.3 Å³ per formula unit, formation energy -2.073 eV/atom

### Pt3H
Space group P-1 (No. 2), 8 atoms in the conventional cell
Cell: a = 4.080 Å, b = 4.833 Å, c = 5.636 Å, α = 106.11 °, β = 90.01 °, γ = 113.50 °
H ×2; neighbours 4 Pt at 1.79–1.87 Å
Pt ×2; neighbours 2 H at 1.85–1.87 Å
Pt ×2; neighbours 1 H at 1.81 Å
Pt ×2; neighbours 1 H at 1.79 Å
Volume 48.6 Å³ per formula unit, formation energy 0.142 eV/atom

### MgMn6O7F5
Space group P1 (No. 1), 19 atoms in the conventional cell
Cell: a = 5.677 Å, b = 5.704 Å, c = 7.743 Å, α = 109.60 °, β = 96.02 °, γ = 113.14 °
Mg ×1; neighbours 3 O at 1.94–2.11 Å, 3 F at 1.95–2.05 Å
Mn ×1; neighbours 4 O at 1.85–2.08 Å, 2 F at 2.07–2.27 Å
Mn ×1; neighbours 4 O at 1.88–1.95 Å, 2 F at 2.13–2.30 Å
Mn ×1; neighbours 4 O at 1.81–2.16 Å, 1 F at 2.13 Å
Mn ×1; neighbours 3 O at 2.01–2.15 Å, 2 F at 2.17–2.26 Å
Mn ×1; neighbours 3 O at 1.87–1.90 Å, 3 F at 1.96–2.17 Å
Mn ×1; neighbours 3 O at 1.87–1.95 Å, 3 F at 1.97–2.23 Å
O ×1; neighbours 3 Mn at 1.90–1.97 Å, 1 Mg at 2.02 Å
O ×1; neighbours 3 Mn at 1.87–2.01 Å
O ×1; neighbours 3 Mn at 1.87–2.08 Å
O ×1; neighbours 2 Mn at 1.81–1.91 Å, 1 Mg at 2.11 Å
O ×1; neighbours 3 Mn at 1.90–2.15 Å, 1 Mg at 1.94 Å
O ×1; neighbours 3 Mn at 1.85–1.88 Å
O ×1; neighbours 4 Mn at 1.93–2.16 Å
F ×1; neighbours 3 Mn at 1.96–2.17 Å
F ×1; neighbours 1 Mg at 1.95 Å, 2 Mn at 2.14–2.20 Å
F ×1; neighbours 1 Mg at 1.96 Å, 2 Mn at 2.13–2.27 Å
F ×1; neighbours 1 Mg at 2.05 Å, 3 Mn at 2.17–2.30 Å
F ×1; neighbours 3 Mn at 1.97–2.26 Å
Volume 208.9 Å³ per formula unit, formation energy -2.399 eV/atom